## Crystal structures of AgCaBiO5 (calculated, ±7 meV/atom)

A) Pbca, 107.5 Å³ per formula unit, relative energy 37 meV/atom
   Ca: 6 O at 2.27–2.49 Å
   Ag: 6 O at 1.97–2.64 Å
   Bi: 7 O at 2.09–2.42 Å
   O: 2 Ag at 2.02–2.64 Å, 2 Bi at 2.18–2.30 Å
   O: 1 Ag at 2.06 Å, 1 Bi at 2.15 Å, 2 Ca at 2.45–2.48 Å
   O: 2 Bi at 2.12–2.17 Å, 2 Ca at 2.42–2.49 Å
   O: 2 Ag at 1.97–2.44 Å, 2 Ca at 2.27 Å
   O: 1 Ag at 1.98 Å, 2 Bi at 2.09–2.42 Å

B) P2_1/c, 127.5 Å³ per formula unit, relative energy 0 meV/atom
   Ca: 6 O at 2.26–2.48 Å
   Ag: 5 O at 1.99–2.63 Å
   Bi: 6 O at 2.08–2.15 Å
   O: 2 Ag at 1.99–2.63 Å, 1 Bi at 2.12 Å, 1 Ca at 2.48 Å
   O: 1 Ag at 2.03 Å, 1 Bi at 2.10 Å, 1 Ca at 2.34 Å
   O: 1 Ag at 2.02 Å, 1 Bi at 2.08 Å, 1 Ca at 2.26 Å
   O: 2 Bi at 2.12–2.15 Å, 2 Ca at 2.39–2.47 Å
   O: 1 Ag at 2.00 Å, 1 Bi at 2.10 Å, 1 Ca at 2.39 Å

* * *

## Relaxed crystal structures (±0.03 eV/atom)

### AgBiO2
Space group C2/m (No. 12), 16 atoms in the conventional cell
Cell: a = 12.425 Å, b = 3.497 Å, c = 6.737 Å, β = 96.28 °
Ag ×2 at 0.5000 0.5000 0.5000
Ag ×2 at 0.5000 0.0000 0.0000
Bi ×4 at 0.7479 0.5000 0.2363
O ×4 at 0.6654 0.0000 0.0151
O ×4 at 0.6552 0.5000 0.6421
Volume 72.7 Å³ per formula unit, formation energy -0.741 eV/atom

### AgBiO3
Space group R-3 (No. 148), 30 atoms in the conventional cell
Cell: a = 5.626 Å, c = 15.910 Å
Ag ×6 at 0.3333 0.6667 0.7970
Bi ×6 at 0.6667 0.3333 0.6744
O ×18 at 0.3206 0.0446 0.7410
Volume 72.7 Å³ per formula unit, formation energy -0.620 eV/atom
Same arrangement of atoms: CaTiO3, TlCoO3, CdIrO3, NaBiO3

### AgBiO2
Space group P6_3/mmc (No. 194), 8 atoms in the conventional cell
Cell: a = 3.633 Å, c = 12.688 Å
Ag ×2 at 0.3333 0.6667 0.2500
Bi ×2 at 0.0000 0.0000 0.5000
O ×4 at 0.3333 0.6667 0.0883
Volume 72.5 Å³ per formula unit, formation energy -0.673 eV/atom
Same arrangement of atoms: AgYO2, TlCuO2, YAuO2, AgEuO2

### AgPbBi3S6
Space group Cmc2_1 (No. 36), 44 atoms in the conventional cell
Cell: a = 4.025 Å, b = 13.594 Å, c = 19.553 Å
Ag ×4 at 0.5000 0.4416 0.1386
Bi ×4 at 0.5000 0.1258 0.4555
Bi ×4 at 0.0000 0.3508 0.5561
Bi ×4 at 0.0000 0.1034 0.8597
Pb ×4 at 0.0000 0.1787 0.2473
S ×4 at 0.0000 0.0115 0.5075
S ×4 at 0.0000 0.2560 0.3998
S ×4 at 0.5000 0.2323 0.5935
S ×4 at 0.5000 0.3260 0.2392
S ×4 at 0.5000 0.0339 0.3344
S ×4 at 0.0000 0.4394 0.6685
Volume 267.5 Å³ per formula unit, formation energy -0.301 eV/atom

### AgPbBiS3
Space group Cm (No. 8), 12 atoms in the conventional cell
Cell: a = 13.272 Å, b = 4.033 Å, c = 5.756 Å, β = 115.56 °
Ag ×2 at 0.0033 0.0000 0.0358
Bi ×2 at 0.3321 0.0000 0.3431
Pb ×2 at 0.1676 0.5000 0.6693
S ×2 at 0.3427 0.0000 0.8113
S ×2 at 0.4910 0.5000 0.4881
S ×2 at 0.1630 0.5000 0.1524
Volume 139.0 Å³ per formula unit, formation energy -0.304 eV/atom

### AgBiS2
Space group R-3m (No. 166), 12 atoms in the conventional cell
Cell: a = 3.996 Å, c = 18.749 Å
Ag ×3 at 0.6667 0.3333 0.8333
Bi ×3 at 0.0000 0.0000 0.0000
S ×6 at 0.0000 0.0000 0.7535
Volume 86.4 Å³ per formula unit, formation energy -0.233 eV/atom
Same arrangement of atoms: NaCdO2, LiTaN2, SmGdSe2, LaUS2

### AgBi3S5
Space group C2/m (No. 12), 36 atoms in the conventional cell
Cell: a = 13.327 Å, b = 4.001 Å, c = 16.311 Å, β = 94.52 °
Ag ×2 at 0.5000 0.0000 0.5000
Ag ×2 at 0.0000 0.0000 0.0000
Bi ×4 at 0.2767 0.5000 0.6086
Bi ×4 at 0.0250 0.5000 0.7810
Bi ×4 at 0.2608 0.0000 0.8899
S ×4 at 0.1503 0.0000 0.5339
S ×4 at 0.4230 0.0000 0.6363
S ×4 at 0.1571 0.0000 0.7397
S ×4 at 0.4074 0.5000 0.8552
S ×4 at 0.3596 0.0000 0.0553
Volume 216.7 Å³ per formula unit, formation energy -0.266 eV/atom

### Ag3Bi7S12
Space group C2/m (No. 12), 44 atoms in the conventional cell
Cell: a = 13.149 Å, b = 4.006 Å, c = 20.186 Å, β = 102.67 °
Ag ×2 at 0.0000 0.0000 0.0000
Ag ×4 at 0.2018 0.5000 0.4133
Bi ×4 at 0.3864 0.0000 0.3273
Bi ×2 at 0.5000 0.5000 0.5000
Bi ×4 at 0.2645 0.5000 0.0901
Bi ×4 at 0.0805 0.0000 0.2321
S ×4 at 0.0679 0.5000 0.7986
S ×4 at 0.7687 0.5000 0.7105
S ×4 at 0.8732 0.0000 0.8876
S ×4 at 0.6532 0.0000 0.5342
S ×4 at 0.9655 0.0000 0.6309
S ×4 at 0.1370 0.5000 0.9719
Volume 518.7 Å³ per formula unit, formation energy -0.258 eV/atom